Relaxed crystal structures (calculated, ±0.05 eV/atom)

### Zn2H24C12Br7O6
Space group P-1 (No. 2), 102 atoms in the conventional cell
Cell: a = 8.237 Å, b = 10.276 Å, c = 15.050 Å, α = 97.17 °, β = 100.32 °, γ = 100.48 °
Zn ×2 at 0.4157 0.9109 0.7265; neighbours 4 O at 2.14–2.26 Å, 2 Br at 2.43–2.51 Å
Zn ×2 at 0.2293 0.2311 0.7970; neighbours 1 O at 2.06 Å, 3 Br at 2.35–2.41 Å
H ×2 at 0.5570 0.6781 0.9126; neighbours 1 C at 1.09 Å
H ×2 at 0.3700 0.7427 0.9125; neighbours 1 C at 1.09 Å
H ×2 at 0.3068 0.5450 0.7926; neighbours 1 C at 1.09 Å
H ×2 at 0.4811 0.6137 0.7449; neighbours 1 C at 1.09 Å
H ×2 at 0.2491 0.5925 0.6073; neighbours 1 C at 1.09 Å
H ×2 at 0.0812 0.5615 0.6671; neighbours 1 C at 1.09 Å
H ×2 at 0.0103 0.7794 0.6453; neighbours 1 C at 1.09 Å
H ×2 at 0.0203 0.6944 0.5360; neighbours 1 C at 1.09 Å
H ×2 at 0.0931 0.9196 0.4938; neighbours 1 C at 1.09 Å
H ×2 at 0.0826 0.9896 0.6075; neighbours 1 C at 1.09 Å
H ×2 at 0.2724 0.1515 0.5453; neighbours 1 C at 1.09 Å
H ×2 at 0.3904 0.0287 0.5186; neighbours 1 C at 1.09 Å
H ×2 at 0.6626 0.1645 0.7102; neighbours 1 C at 1.09 Å
H ×2 at 0.5949 0.2025 0.6004; neighbours 1 C at 1.09 Å
H ×2 at 0.4263 0.3553 0.6615; neighbours 1 C at 1.09 Å
H ×2 at 0.6414 0.4064 0.7190; neighbours 1 C at 1.09 Å
H ×2 at 0.5361 0.3591 0.9296; neighbours 1 C at 1.09 Å
H ×2 at 0.6690 0.4608 0.8736; neighbours 1 C at 1.09 Å
H ×2 at 0.8180 0.3101 0.9497; neighbours 1 C at 1.10 Å
H ×2 at 0.8026 0.2697 0.8312; neighbours 1 C at 1.10 Å
H ×2 at 0.8255 0.0332 0.8584; neighbours 1 C at 1.10 Å
H ×2 at 0.8498 0.1054 0.9751; neighbours 1 C at 1.10 Å
H ×2 at 0.5919 0.9484 0.9873; neighbours 1 C at 1.09 Å
H ×2 at 0.7533 0.8678 0.9602; neighbours 1 C at 1.09 Å
C ×2 at 0.4658 0.7250 0.8731; neighbours 2 H at 1.09 Å, 1 O at 1.43 Å, 1 C at 1.50 Å
C ×2 at 0.3857 0.6372 0.7827; neighbours 2 H at 1.09 Å, 1 O at 1.43 Å, 1 C at 1.50 Å
C ×2 at 0.1749 0.6390 0.6504; neighbours 2 H at 1.09 Å, 1 O at 1.43 Å, 1 C at 1.50 Å
C ×2 at 0.0927 0.7393 0.6046; neighbours 2 H at 1.09 Å, 1 O at 1.43 Å, 1 C at 1.50 Å
C ×2 at 0.1640 0.9542 0.5640; neighbours 2 H at 1.09 Å, 1 O at 1.43 Å, 1 C at 1.50 Å
C ×2 at 0.3139 0.0624 0.5654; neighbours 2 H at 1.09 Å, 1 O at 1.43 Å, 1 C at 1.50 Å
C ×2 at 0.5608 0.1949 0.6667; neighbours 2 H at 1.09 Å, 1 O at 1.43 Å, 1 C at 1.51 Å
C ×2 at 0.5280 0.3272 0.7072; neighbours 2 H at 1.09 Å, 1 O at 1.44 Å, 1 C at 1.51 Å
C ×2 at 0.6030 0.3586 0.8735; neighbours 2 H at 1.09 Å, 1 O at 1.44 Å, 1 C at 1.51 Å
C ×2 at 0.7284 0.2690 0.8848; neighbours 2 H at 1.10 Å, 1 O at 1.42 Å, 1 C at 1.51 Å
C ×2 at 0.7574 0.0546 0.9130; neighbours 2 H at 1.10 Å, 1 O at 1.42 Å, 1 C at 1.50 Å
C ×2 at 0.6629 0.9271 0.9345; neighbours 2 H at 1.09 Å, 1 O at 1.43 Å, 1 C at 1.50 Å
Br ×2 at 0.6644 0.8832 0.6663; neighbours 1 Zn at 2.43 Å
Br ×2 at 0.2174 0.0001 0.8152; neighbours 2 Zn at 2.41–2.51 Å
Br ×2 at 0.0533 0.2709 0.6662; neighbours 1 Zn at 2.35 Å
Br ×2 at 0.2008 0.3571 0.9362; neighbours 1 Zn at 2.39 Å
Br ×2 at 0.0095 0.5567 0.8613; neighbours 1 Br at 2.33 Å
Br ×2 at 0.8527 0.6999 0.7943; neighbours 1 Br at 2.33 Å
Br ×2 at 0.5507 0.6071 0.5449; neighbours 1 Br at 2.36 Å
O ×2 at 0.5502 0.8494 0.8544; neighbours 2 C at 1.43 Å, 1 Zn at 2.26 Å
O ×2 at 0.2840 0.7132 0.7327; neighbours 2 C at 1.43 Å, 1 Zn at 2.14 Å
O ×2 at 0.2266 0.8457 0.5984; neighbours 2 C at 1.43 Å, 1 Zn at 2.19 Å
O ×2 at 0.4123 0.0927 0.6566; neighbours 2 C at 1.43 Å, 1 Zn at 2.26 Å
O ×2 at 0.4729 0.3178 0.7918; neighbours 2 C at 1.44 Å, 1 Zn at 2.06 Å
O ×2 at 0.6425 0.1373 0.8869; neighbours 2 C at 1.42 Å
Volume 607.9 Å³ per formula unit, formation energy -0.437 eV/atom

---

### LiTiO2
Space group Fd-3m (No. 227), 64 atoms in the conventional cell, origin choice 2
Cell: a = 8.317 Å
Li ×16 at 0.5000 0.2500 0.2500; neighbours 6 O at 2.12 Å
Ti ×16 at 0.7500 0.2500 0.5000; neighbours 6 O at 2.04 Å
O ×32 at 0.5049 0.2451 0.5049; neighbours 3 Ti at 2.04 Å, 3 Li at 2.12 Å
Volume 36.0 Å³ per formula unit, formation energy -2.844 eV/atom
Same arrangement of atoms: LiFeS2, NaTiO2, KTlCl2, MgMnO2

---

### SmDy3
Space group I4/mmm (No. 139), 8 atoms in the conventional cell
Cell: a = 4.975 Å, c = 9.942 Å
Sm ×2 at 0.0000 0.0000 0.0000; neighbours 12 Dy at 3.52 Å
Dy ×4 at 0.0000 0.5000 0.2500; neighbours 8 Dy at 3.52 Å, 4 Sm at 3.52 Å
Dy ×2 at 0.5000 0.5000 0.0000; neighbours 8 Dy at 3.52 Å, 4 Sm at 3.52 Å
Volume 123.0 Å³ per formula unit, formation energy 0.022 eV/atom
Same arrangement of atoms: Pd3Cd, MoRe3, Ho3Zr, K3Tl

---

### W2OsB2
Space group Pnnm (No. 58), 20 atoms in the conventional cell
Cell: a = 7.542 Å, b = 9.563 Å, c = 3.080 Å
B ×4 at 0.1146 0.4606 0.0000; neighbours 2 B at 1.84–1.89 Å, 6 W at 2.29–2.32 Å, 1 Os at 2.46 Å
B ×4 at 0.1222 0.2682 0.0000; neighbours 1 B at 1.84 Å, 2 Os at 2.18 Å, 6 W at 2.29–2.71 Å
Os ×4 at 0.6175 0.3925 0.0000; neighbours 3 B at 2.18–2.46 Å, 3 Os at 2.71–3.08 Å, 8 W at 2.79–2.89 Å
W ×4 at 0.8077 0.1306 0.0000; neighbours 5 B at 2.29–2.71 Å, 5 Os at 2.81–2.89 Å, 7 W at 2.82–3.83 Å
W ×4 at 0.5774 0.8607 0.0000; neighbours 7 B at 2.32–2.58 Å, 3 Os at 2.79–2.83 Å, 7 W at 2.82–3.11 Å
Volume 55.5 Å³ per formula unit, formation energy -0.244 eV/atom

---

### DyZnSi
Space group P-6m2 (No. 187), 3 atoms in the conventional cell
Cell: a = 4.098 Å, c = 4.000 Å
Dy ×1 at 0.3333 0.6667 0.0000; neighbours 6 Si at 3.10 Å, 6 Zn at 3.10 Å, 8 Dy at 4.00–4.10 Å
Zn ×1 at 0.6667 0.3333 0.5000; neighbours 3 Si at 2.37 Å, 6 Dy at 3.10 Å
Si ×1 at 0.0000 0.0000 0.5000; neighbours 3 Zn at 2.37 Å, 6 Dy at 3.10 Å
Volume 58.2 Å³ per formula unit, formation energy -0.659 eV/atom
Same arrangement of atoms: DyPtP, SmNiAs, TbPtP, NdAlSn

---

### Li5Mn3O8
Space group Cm (No. 8), 32 atoms in the conventional cell
Cell: a = 19.187 Å, b = 2.842 Å, c = 5.084 Å, β = 95.83 °
Li ×2 at 0.3904 0.0000 0.1258; neighbours 6 O at 1.86–2.42 Å
Li ×2 at 0.1023 0.0000 0.4199; neighbours 5 O at 1.87–2.33 Å
Li ×2 at 0.3941 0.5000 0.6075; neighbours 6 O at 1.95–2.39 Å
Li ×2 at 0.1120 0.5000 0.8785; neighbours 6 O at 1.88–2.31 Å
Li ×2 at 0.4984 0.0000 0.5070; neighbours 6 O at 2.04–2.09 Å
Mn ×2 at 0.0005 0.0000 0.0074; neighbours 6 O at 1.87–1.95 Å
Mn ×2 at 0.2503 0.5000 0.2387; neighbours 6 O at 1.92–2.17 Å
Mn ×2 at 0.2502 0.0000 0.7373; neighbours 6 O at 1.90–1.93 Å
O ×2 at 0.4447 0.0000 0.8336; neighbours 4 Li at 1.90–2.04 Å, 2 Mn at 1.94 Å
O ×2 at 0.2007 0.0000 0.0452; neighbours 3 Mn at 1.91 Å, 2 Li at 2.31 Å
O ×2 at 0.4413 0.5000 0.2860; neighbours 5 Li at 1.86–2.06 Å, 1 Mn at 1.90 Å
O ×2 at 0.1930 0.5000 0.5837; neighbours 3 Mn at 1.91–2.16 Å, 3 Li at 2.27–2.33 Å
O ×2 at 0.3012 0.0000 0.4298; neighbours 3 Mn at 1.93 Å, 3 Li at 2.39–2.42 Å
O ×2 at 0.0573 0.0000 0.7296; neighbours 1 Mn at 1.87 Å, 5 Li at 1.87–2.08 Å
O ×2 at 0.3064 0.5000 0.8878; neighbours 3 Mn at 1.90–2.17 Å, 3 Li at 2.31–2.38 Å
O ×2 at 0.0569 0.5000 0.1823; neighbours 2 Mn at 1.95 Å, 4 Li at 1.96–2.09 Å
Volume 137.9 Å³ per formula unit, formation energy -2.101 eV/atom